## Crystal structures (calculated, ±0.04 eV/atom)

### K3Pb2Cl8
Space group P-1 (No. 2), 13 atoms in the conventional cell
Cell: a = 8.470 Å, b = 8.679 Å, c = 8.778 Å, α = 91.94 °, β = 117.86 °, γ = 118.94 °
K ×1 at 0.0000 0.0000 0.0000
K ×1 at 0.5000 0.5000 0.5000
K ×1 at 0.0000 0.5000 0.5000
Pb ×1 at 0.0000 0.5000 0.0000
Pb ×1 at 0.5000 0.5000 0.0000
Cl ×2 at 0.9830 0.7140 0.7675
Cl ×2 at 0.5010 0.2881 0.2110
Cl ×2 at 0.0561 0.2859 0.7877
Cl ×2 at 0.5269 0.2935 0.7917
Volume 470.2 Å³ per formula unit, formation energy -1.510 eV/atom

---

### K2PbCl5
Space group Pmn2_1 (No. 31), 32 atoms in the conventional cell
Cell: a = 8.784 Å, b = 12.322 Å, c = 7.849 Å
K ×4 at 0.2416 0.5737 0.5749
K ×4 at 0.2578 0.9116 0.4251
Pb ×2 at 0.5000 0.2558 0.5783
Pb ×2 at 0.0000 0.2382 0.4251
Cl ×2 at 0.5000 0.2661 0.9406
Cl ×2 at 0.0000 0.2508 0.0782
Cl ×4 at 0.8127 0.3077 0.6719
Cl ×4 at 0.7351 0.1721 0.3242
Cl ×2 at 0.5000 0.5581 0.8592
Cl ×2 at 0.0000 0.9655 0.1510
Cl ×2 at 0.5000 0.4502 0.3756
Cl ×2 at 0.0000 0.0628 0.6011
Volume 212.4 Å³ per formula unit, formation energy -1.575 eV/atom

---

### K3PrCl6
Space group P2_1/c (No. 14), 40 atoms in the conventional cell
Cell: a = 13.117 Å, b = 7.910 Å, c = 12.678 Å, β = 110.75 °
K ×4 at 0.2792 0.5189 0.7571
K ×4 at 0.1258 0.9365 0.8762
K ×4 at 0.3381 0.0845 0.6096
Pr ×2 at 0.5000 0.0000 0.0000
Pr ×2 at 0.0000 0.0000 0.5000
Cl ×4 at 0.0777 0.5476 0.8303
Cl ×4 at 0.3623 0.7673 0.4758
Cl ×4 at 0.3195 0.1901 0.8898
Cl ×4 at 0.4773 0.4046 0.6985
Cl ×4 at 0.1746 0.8383 0.6463
Cl ×4 at 0.1139 0.2998 0.5601
Volume 307.5 Å³ per formula unit, formation energy -2.434 eV/atom

---

### K2PrCl5
Space group Pnma (No. 62), 32 atoms in the conventional cell
Cell: a = 12.562 Å, b = 8.678 Å, c = 7.891 Å
K ×8 at 0.6720 0.4949 0.9504
Pr ×4 at 0.0062 0.2500 0.0774
Cl ×8 at 0.9200 0.0441 0.8333
Cl ×4 at 0.9933 0.7500 0.5704
Cl ×4 at 0.2077 0.7500 0.8316
Cl ×4 at 0.1810 0.2500 0.8670
Volume 215.1 Å³ per formula unit, formation energy -2.523 eV/atom

---

### K2PuCl6
Space group C2/m (No. 12), 18 atoms in the conventional cell
Cell: a = 12.430 Å, b = 7.130 Å, c = 7.318 Å, β = 125.34 °
K ×4 at 0.7574 0.0000 0.2724
Pu ×2 at 0.0000 0.0000 0.0000
Cl ×4 at 0.2536 0.5000 0.8440
Cl ×8 at 0.0469 0.7485 0.2910
Volume 264.5 Å³ per formula unit, formation energy -2.200 eV/atom

---

### K2PuCl5
Space group Pnma (No. 62), 32 atoms in the conventional cell
Cell: a = 12.567 Å, b = 8.678 Å, c = 7.865 Å
K ×8 at 0.6715 0.4947 0.5516
Pu ×4 at 0.5054 0.2500 0.0754
Cl ×4 at 0.7068 0.7500 0.8344
Cl ×8 at 0.5794 0.9572 0.1665
Cl ×4 at 0.3185 0.7500 0.1304
Cl ×4 at 0.0069 0.2500 0.0719
Volume 214.4 Å³ per formula unit, formation energy -2.436 eV/atom

* * *

## Crystal structures (±0.03 eV per atom)

RbKCl2
Space group R-3m (No. 166), 12 atoms in the conventional cell
Cell: a = 4.502 Å, c = 22.123 Å
K ×3; neighbours 6 Cl at 3.13 Å
Rb ×3; neighbours 6 Cl at 3.24 Å
Cl ×6; neighbours 3 K at 3.13 Å, 3 Rb at 3.24 Å
Volume 129.4 Å³ per formula unit, formation energy -9.04 eV per formula unit
Same arrangement of atoms: NaLaS2, AgBiTe2, U2PS, DyThN2

RbKCl2
Space group P4/mmm (No. 123), 4 atoms in the conventional cell
Cell: a = 5.386 Å, c = 3.807 Å
K ×1; neighbours 8 Cl at 3.30 Å
Rb ×1; neighbours 8 Cl at 3.30 Å
Cl ×2; neighbours 4 K at 3.30 Å, 4 Rb at 3.30 Å
Volume 110.4 Å³ per formula unit, formation energy -8.88 eV per formula unit

RbK2ScCl6
Space group Fm-3m (No. 225), 40 atoms in the conventional cell
Cell: a = 10.930 Å
K ×8; neighbours 12 Cl at 3.87 Å
Rb ×4; neighbours 6 Cl at 3.00 Å
Sc ×4; neighbours 6 Cl at 2.46 Å
Cl ×24; neighbours 1 Sc at 2.46 Å, 1 Rb at 3.00 Å, 4 K at 3.87 Å
Volume 326.4 Å³ per formula unit, formation energy -22.92 eV per formula unit
Same arrangement of atoms: Sr2DyNbO6, RbK2SbBr6, K2LiSmCl6, Ba2CeZrO6

Rb2KSmCl6
Space group Fm-3m (No. 225), 40 atoms in the conventional cell
Cell: a = 11.125 Å
K ×4; neighbours 6 Cl at 2.91 Å
Rb ×8; neighbours 12 Cl at 3.94 Å
Sm ×4; neighbours 6 Cl at 2.66 Å
Cl ×24; neighbours 1 Sm at 2.66 Å, 1 K at 2.91 Å, 4 Rb at 3.94 Å
Volume 344.2 Å³ per formula unit, formation energy -23.92 eV per formula unit
Same arrangement of atoms: NdEu2NbO6, Na2LiCrF6, Pb2InVO6, Sr2GdBiO6